Relaxed crystal structures (computed, ±5 kJ/mol per atom)

MnFeP2O8
Space group Pm (No. 6), 72 atoms in the conventional cell
Cell: a = 9.676 Å, b = 5.809 Å, c = 14.264 Å, β = 90.05 °
Mn ×1 at 0.7178 0.0000 0.0256; neighbours 6 O at 1.86–2.25 Å
Mn ×1 at 0.2184 0.0000 0.1423; neighbours 6 O at 1.85–2.24 Å
Mn ×1 at 0.7813 0.5000 0.1910; neighbours 6 O at 1.86–2.22 Å
Mn ×1 at 0.7204 0.0000 0.3588; neighbours 6 O at 1.85–2.24 Å
Mn ×1 at 0.2217 0.0000 0.4756; neighbours 6 O at 1.85–2.23 Å
Mn ×1 at 0.7196 0.0000 0.6914; neighbours 6 O at 1.85–2.26 Å
Fe ×1 at 0.2765 0.5000 0.3135; neighbours 6 O at 1.91–2.12 Å
Fe ×1 at 0.7786 0.5000 0.5205; neighbours 6 O at 1.91–2.14 Å
Fe ×1 at 0.2770 0.5000 0.6471; neighbours 6 O at 1.91–2.14 Å
Fe ×1 at 0.2249 0.0000 0.8132; neighbours 6 O at 1.90–2.16 Å
Fe ×1 at 0.7757 0.5000 0.8534; neighbours 6 O at 1.91–2.14 Å
Fe ×1 at 0.2744 0.5000 0.9810; neighbours 6 O at 1.90–2.13 Å
P ×1 at 0.5921 0.5000 0.0369; neighbours 4 O at 1.51–1.56 Å
P ×1 at 0.0898 0.5000 0.1307; neighbours 4 O at 1.50–1.56 Å
P ×1 at 0.9057 0.0000 0.2014; neighbours 4 O at 1.52–1.55 Å
P ×1 at 0.4061 0.0000 0.2984; neighbours 4 O at 1.52–1.55 Å
P ×1 at 0.5957 0.5000 0.3691; neighbours 4 O at 1.50–1.56 Å
P ×1 at 0.0934 0.5000 0.4629; neighbours 4 O at 1.51–1.56 Å
P ×1 at 0.9074 0.0000 0.5347; neighbours 4 O at 1.52–1.55 Å
P ×1 at 0.4087 0.0000 0.6310; neighbours 4 O at 1.51–1.55 Å
P ×1 at 0.5927 0.5000 0.7029; neighbours 4 O at 1.51–1.56 Å
P ×1 at 0.0925 0.5000 0.7962; neighbours 4 O at 1.51–1.56 Å
P ×1 at 0.9040 0.0000 0.8688; neighbours 4 O at 1.51–1.55 Å
P ×1 at 0.4054 0.0000 0.9660; neighbours 4 O at 1.51–1.55 Å
O ×1 at 0.4378 0.5000 0.0559; neighbours 1 P at 1.52 Å, 1 Fe at 1.91 Å
O ×2 at 0.6648 0.7058 0.0863; neighbours 1 P at 1.56 Å, 2 Mn at 1.98–2.22 Å
O ×1 at 0.3786 0.0000 0.0711; neighbours 1 P at 1.52 Å, 1 Mn at 1.85 Å
O ×1 at 0.8795 0.0000 0.0961; neighbours 1 P at 1.52 Å, 1 Mn at 1.86 Å
O ×2 at 0.1633 0.7039 0.0800; neighbours 1 P at 1.56 Å, 1 Mn at 2.01 Å, 1 Fe at 2.13 Å
O ×1 at 0.9354 0.5000 0.1115; neighbours 1 P at 1.52 Å, 1 Mn at 1.87 Å
O ×1 at 0.0613 0.0000 0.2177; neighbours 1 P at 1.52 Å, 1 Mn at 1.86 Å
O ×2 at 0.8356 0.2054 0.2513; neighbours 1 P at 1.55 Å, 2 Mn at 1.99–2.24 Å
O ×1 at 0.1165 0.5000 0.2346; neighbours 1 P at 1.50 Å, 1 Fe at 1.91 Å
O ×1 at 0.6227 0.5000 0.2642; neighbours 1 P at 1.52 Å, 1 Mn at 1.86 Å
O ×2 at 0.3347 0.2064 0.2495; neighbours 1 P at 1.55 Å, 1 Fe at 2.01 Å, 1 Mn at 2.24 Å
O ×1 at 0.5618 0.0000 0.2827; neighbours 1 P at 1.52 Å, 1 Mn at 1.88 Å
O ×1 at 0.4426 0.5000 0.3870; neighbours 1 P at 1.50 Å, 1 Fe at 1.92 Å
O ×2 at 0.6693 0.7036 0.4194; neighbours 1 P at 1.56 Å, 1 Mn at 1.99 Å, 1 Fe at 2.14 Å
O ×1 at 0.3813 0.0000 0.4041; neighbours 1 P at 1.53 Å, 1 Mn at 1.85 Å
O ×1 at 0.8814 0.0000 0.4290; neighbours 1 P at 1.53 Å, 1 Mn at 1.85 Å
O ×2 at 0.1685 0.2961 0.4129; neighbours 1 P at 1.56 Å, 1 Mn at 2.01 Å, 1 Fe at 2.12 Å
O ×1 at 0.9405 0.5000 0.4424; neighbours 1 P at 1.51 Å, 1 Fe at 1.92 Å
O ×1 at 0.0630 0.0000 0.5504; neighbours 1 P at 1.52 Å, 1 Mn at 1.87 Å
O ×2 at 0.8367 0.2069 0.5834; neighbours 1 P at 1.55 Å, 1 Fe at 2.01 Å, 1 Mn at 2.26 Å
O ×1 at 0.1192 0.5000 0.5670; neighbours 1 P at 1.51 Å, 1 Fe at 1.91 Å
O ×1 at 0.6192 0.5000 0.5988; neighbours 1 P at 1.51 Å, 1 Fe at 1.91 Å
O ×2 at 0.3367 0.7932 0.5823; neighbours 1 P at 1.55 Å, 1 Fe at 2.02 Å, 1 Mn at 2.23 Å
O ×1 at 0.5643 0.0000 0.6128; neighbours 1 P at 1.53 Å, 1 Mn at 1.87 Å
O ×1 at 0.4398 0.5000 0.7233; neighbours 1 P at 1.51 Å, 1 Fe at 1.91 Å
O ×2 at 0.6671 0.7041 0.7530; neighbours 1 P at 1.56 Å, 1 Mn at 2.00 Å, 1 Fe at 2.14 Å
O ×1 at 0.3844 0.0000 0.7358; neighbours 1 P at 1.51 Å, 1 Fe at 1.90 Å
O ×1 at 0.8788 0.0000 0.7629; neighbours 1 P at 1.53 Å, 1 Mn at 1.85 Å
O ×2 at 0.1680 0.2949 0.7472; neighbours 1 P at 1.56 Å, 2 Fe at 2.03–2.14 Å
O ×1 at 0.9395 0.5000 0.7763; neighbours 1 P at 1.51 Å, 1 Fe at 1.93 Å
O ×1 at 0.0585 0.0000 0.8852; neighbours 1 P at 1.51 Å, 1 Fe at 1.91 Å
O ×2 at 0.8323 0.2069 0.9170; neighbours 1 P at 1.55 Å, 1 Fe at 2.01 Å, 1 Mn at 2.25 Å
O ×1 at 0.1183 0.5000 0.9006; neighbours 1 P at 1.51 Å, 1 Fe at 1.90 Å
O ×1 at 0.6169 0.5000 0.9324; neighbours 1 P at 1.51 Å, 1 Fe at 1.91 Å
O ×2 at 0.3326 0.7955 0.9160; neighbours 1 P at 1.55 Å, 2 Fe at 2.03–2.16 Å
O ×1 at 0.5600 0.0000 0.9492; neighbours 1 P at 1.51 Å, 1 Mn at 1.88 Å
Volume 133.6 Å³ per formula unit, formation energy -2635 kJ/mol

---

CH13B6N4
Space group P-1 (No. 2), 48 atoms in the conventional cell
Cell: a = 7.181 Å, b = 7.401 Å, c = 7.896 Å, α = 97.01 °, β = 110.12 °, γ = 93.40 °
B ×2 at 0.4005 0.8145 0.8390; neighbours 1 H at 1.19 Å, 5 B at 1.77 Å
B ×2 at 0.5183 0.0106 0.7943; neighbours 1 H at 1.19 Å, 5 B at 1.77 Å
B ×2 at 0.6621 0.8696 0.9453; neighbours 1 H at 1.19 Å, 5 B at 1.77 Å
B ×2 at 0.5193 0.7938 0.0721; neighbours 1 H at 1.19 Å, 5 B at 1.77 Å
B ×2 at 0.2884 0.8891 0.0006; neighbours 1 H at 1.19 Å, 5 B at 1.77 Å
B ×2 at 0.2868 0.0220 0.8278; neighbours 1 H at 1.20 Å, 5 B at 1.77 Å
H ×2 at 0.7398 0.2688 0.7380; neighbours 1 N at 1.01 Å
H ×2 at 0.0218 0.7290 0.6766; neighbours 1 N at 1.01 Å
H ×2 at 0.0890 0.3280 0.8700; neighbours 1 N at 1.01 Å
H ×2 at 0.2034 0.5295 0.8433; neighbours 1 N at 1.01 Å
H ×2 at 0.7187 0.7322 0.4158; neighbours 1 N at 1.02 Å
H ×2 at 0.6887 0.8021 0.6109; neighbours 1 N at 1.02 Å
H ×2 at 0.6060 0.4113 0.5922; neighbours 1 N at 1.01 Å
H ×2 at 0.3330 0.6838 0.7235; neighbours 1 B at 1.19 Å
H ×2 at 0.5311 0.0187 0.6486; neighbours 1 B at 1.19 Å
H ×2 at 0.7763 0.7781 0.9053; neighbours 1 B at 1.19 Å
H ×2 at 0.5296 0.6475 0.1216; neighbours 1 B at 1.19 Å
H ×2 at 0.1381 0.8118 0.0019; neighbours 1 B at 1.19 Å
H ×2 at 0.1356 0.0365 0.7055; neighbours 1 B at 1.20 Å
C ×2 at 0.9039 0.4845 0.7046; neighbours 3 N at 1.32–1.34 Å
N ×2 at 0.8992 0.6361 0.6272; neighbours 1 H at 1.01 Å, 1 C at 1.34 Å, 1 N at 1.40 Å
N ×2 at 0.7387 0.3756 0.6698; neighbours 2 H at 1.01 Å, 1 C at 1.32 Å
N ×2 at 0.0784 0.4429 0.8122; neighbours 2 H at 1.01 Å, 1 C at 1.33 Å
N ×2 at 0.7135 0.6927 0.5330; neighbours 2 H at 1.02 Å, 1 N at 1.40 Å
Volume 194.4 Å³ per formula unit, formation energy -389 kJ/mol